# Relaxed crystal structures (computed, machine-learned potential, ±5 kJ/mol per atom)

### NaMn2Mo2H3O10
Space group Cm (No. 8), 36 atoms in the conventional cell
Cell: a = 9.500 Å, b = 6.501 Å, c = 7.668 Å, β = 115.82 °
Na ×2 at 0.0071 0.5000 0.5002; neighbours 6 O at 2.48–2.56 Å
Mn ×4 at 0.2533 0.2559 0.0050; neighbours 6 O at 2.08–2.21 Å
Mo ×2 at 0.5920 0.5000 0.2948; neighbours 4 O at 1.73–1.82 Å
Mo ×2 at 0.4231 0.5000 0.7093; neighbours 4 O at 1.73–1.81 Å
H ×2 at 0.8244 0.5000 0.7700; neighbours 1 O at 0.98 Å
H ×2 at 0.1796 0.5000 0.2221; neighbours 1 O at 0.97 Å
H ×2 at 0.9775 0.5000 0.9792; neighbours 1 O at 1.03 Å
O ×2 at 0.7466 0.5000 0.5243; neighbours 1 Mo at 1.73 Å, 1 Na at 2.56 Å
O ×2 at 0.2658 0.5000 0.4832; neighbours 1 Mo at 1.73 Å, 1 Na at 2.52 Å
O ×2 at 0.6795 0.5000 0.1260; neighbours 1 Mo at 1.82 Å, 2 Mn at 2.16 Å
O ×2 at 0.3408 0.5000 0.8831; neighbours 1 Mo at 1.81 Å, 2 Mn at 2.18 Å
O ×2 at 0.8567 0.5000 0.9105; neighbours 2 H at 0.98–1.03 Å, 2 Mn at 2.21 Å
O ×2 at 0.1513 0.5000 0.0841; neighbours 1 H at 0.97 Å, 2 Mn at 2.08 Å
O ×4 at 0.9751 0.7791 0.2651; neighbours 1 Mo at 1.77 Å, 1 Mn at 2.19 Å, 1 Na at 2.48 Å
O ×4 at 0.0402 0.2208 0.7365; neighbours 1 Mo at 1.77 Å, 1 Mn at 2.18 Å, 1 Na at 2.49 Å
Volume 213.2 Å³ per formula unit, formation energy -3280 kJ/mol

### MnMoH2SeO7
Space group P2_1 (No. 4), 48 atoms in the conventional cell
Cell: a = 6.460 Å, b = 12.674 Å, c = 7.018 Å, β = 90.22 °
Mn ×2 at 0.5136 0.3888 0.4971; neighbours 7 O at 2.12–2.35 Å
Mn ×2 at 0.1180 0.6644 0.0002; neighbours 7 O at 2.12–2.37 Å
Mo ×2 at 0.5868 0.6569 0.7504; neighbours 6 O at 1.72–2.24 Å
Mo ×2 at 0.5854 0.6591 0.2492; neighbours 6 O at 1.72–2.19 Å
H ×2 at 0.1883 0.5039 0.5898; neighbours 1 O at 0.97 Å
H ×2 at 0.0609 0.4065 0.5122; neighbours 1 O at 0.98 Å
H ×2 at 0.1473 0.4842 0.1973; neighbours 1 O at 0.97 Å
H ×2 at 0.0183 0.4354 0.0324; neighbours 1 O at 0.98 Å
Se ×2 at 0.1145 0.7074 0.4964; neighbours 3 O at 1.68–1.72 Å
Se ×2 at 0.4069 0.8821 0.9985; neighbours 3 O at 1.68–1.72 Å
O ×2 at 0.1683 0.8295 0.9971; neighbours 1 Se at 1.68 Å, 1 Mn at 2.12 Å
O ×2 at 0.2469 0.6520 0.6853; neighbours 1 Se at 1.72 Å, 1 Mo at 2.24 Å, 1 Mn at 2.37 Å
O ×2 at 0.2523 0.6623 0.3056; neighbours 1 Se at 1.71 Å, 1 Mo at 2.19 Å, 1 Mn at 2.31 Å
O ×2 at 0.5994 0.7212 0.5013; neighbours 2 Mo at 1.93 Å, 1 Mn at 2.25 Å
O ×2 at 0.5217 0.8214 0.8063; neighbours 1 Se at 1.72 Å, 1 Mo at 2.16 Å, 1 Mn at 2.30 Å
O ×2 at 0.5216 0.8237 0.1919; neighbours 1 Se at 1.71 Å, 1 Mo at 2.16 Å, 1 Mn at 2.35 Å
O ×2 at 0.5855 0.5265 0.6795; neighbours 1 Mo at 1.73 Å, 1 Mn at 2.21 Å
O ×2 at 0.5886 0.5283 0.3167; neighbours 1 Mo at 1.73 Å, 1 Mn at 2.23 Å
O ×2 at 0.8409 0.6725 0.8194; neighbours 1 Mo at 1.72 Å, 1 Mn at 2.19 Å
O ×2 at 0.8375 0.6796 0.1819; neighbours 1 Mo at 1.72 Å, 1 Mn at 2.23 Å
O ×2 at 0.4654 0.6403 0.9982; neighbours 2 Mo at 1.92 Å, 1 Mn at 2.27 Å
O ×2 at 0.1752 0.8359 0.5058; neighbours 1 Se at 1.68 Å, 1 Mn at 2.12 Å
O ×2 at 0.1912 0.4460 0.4992; neighbours 2 H at 0.97 Å, 1 Mn at 2.21 Å
O ×2 at 0.1116 0.4939 0.0642; neighbours 2 H at 0.97 Å, 1 Mn at 2.21 Å
Volume 143.7 Å³ per formula unit, formation energy -1812 kJ/mol

### NaMnH10P2NO10
Space group Cc (No. 9), 100 atoms in the conventional cell
Cell: a = 10.022 Å, b = 16.217 Å, c = 5.553 Å, β = 103.99 °
Na ×4 at 0.8403 0.0605 0.6485; neighbours 7 O at 2.29–2.83 Å
Mn ×4 at 0.3072 0.7567 0.8789; neighbours 6 O at 2.15–2.25 Å
P ×4 at 0.4939 0.2129 0.9571; neighbours 4 O at 1.51–1.60 Å
P ×4 at 0.5139 0.3730 0.7480; neighbours 4 O at 1.50–1.63 Å
H ×4 at 0.1171 0.0298 0.8078; neighbours 1 N at 1.04 Å
H ×4 at 0.2094 0.1053 0.9786; neighbours 1 N at 1.03 Å
H ×4 at 0.1991 0.1005 0.6714; neighbours 1 N at 1.02 Å
H ×4 at 0.2898 0.0296 0.8601; neighbours 1 N at 1.03 Å
H ×4 at 0.4309 0.9174 0.7820; neighbours 1 O at 0.98 Å
H ×4 at 0.4481 0.0692 0.5554; neighbours 1 O at 0.97 Å
H ×4 at 0.6026 0.0123 0.9168; neighbours 1 O at 0.97 Å
H ×4 at 0.6008 0.1756 0.5693; neighbours 1 O at 0.97 Å
H ×4 at 0.6870 0.8051 0.8776; neighbours 1 O at 0.98 Å
H ×4 at 0.6880 0.0916 0.9887; neighbours 1 O at 0.97 Å
N ×4 at 0.2035 0.0668 0.8289; neighbours 4 H at 1.02 Å
O ×4 at 0.1688 0.8603 0.7924; neighbours 1 P at 1.53 Å, 1 Mn at 2.16 Å
O ×4 at 0.4362 0.6510 0.9887; neighbours 1 P at 1.51 Å, 1 Mn at 2.15 Å, 1 Na at 2.40 Å
O ×4 at 0.4396 0.9622 0.9033; neighbours 2 H at 0.97 Å
O ×4 at 0.4167 0.8187 0.6408; neighbours 1 P at 1.51 Å, 1 Mn at 2.16 Å
O ×4 at 0.4631 0.3101 0.9375; neighbours 2 P at 1.60–1.63 Å, 1 Na at 2.83 Å
O ×4 at 0.4406 0.1775 0.6973; neighbours 1 P at 1.52 Å, 1 Mn at 2.21 Å
O ×4 at 0.4810 0.4563 0.8373; neighbours 1 P at 1.50 Å, 2 Na at 2.29–2.50 Å
O ×4 at 0.6903 0.0375 0.9156; neighbours 2 H at 0.97 Å, 2 Na at 2.35–2.38 Å
O ×4 at 0.6491 0.7973 0.5504; neighbours 1 P at 1.53 Å, 1 Mn at 2.22 Å
O ×4 at 0.6948 0.1813 0.5524; neighbours 2 H at 0.97 Å, 1 Mn at 2.25 Å, 1 Na at 2.42 Å
Volume 218.9 Å³ per formula unit, formation energy -3902 kJ/mol

### MnH4N2O8
Space group P2_12_12_1 (No. 19), 120 atoms in the conventional cell
Cell: a = 5.854 Å, b = 8.783 Å, c = 22.646 Å
Mn ×4 at 0.6558 0.9735 0.9643; neighbours 6 O at 2.12–2.30 Å
Mn ×4 at 0.7669 0.8616 0.7194; neighbours 7 O at 2.17–2.36 Å
H ×4 at 0.8923 0.9499 0.8554; neighbours 1 O at 0.97 Å
H ×4 at 0.9228 0.1112 0.8827; neighbours 1 O at 0.97 Å
H ×4 at 0.3273 0.9991 0.8854; neighbours 1 O at 0.98 Å
H ×4 at 0.3126 0.8308 0.9036; neighbours 1 O at 0.97 Å
H ×4 at 0.0163 0.9129 0.6164; neighbours 1 O at 0.97 Å
H ×4 at 0.1931 0.8681 0.6633; neighbours 1 O at 0.97 Å
H ×4 at 0.5089 0.8389 0.6177; neighbours 1 O at 0.98 Å
H ×4 at 0.4879 0.0061 0.6394; neighbours 1 O at 0.97 Å
N ×4 at 0.8325 0.6600 0.9447; neighbours 3 O at 1.23–1.26 Å
N ×4 at 0.5128 0.3121 0.9887; neighbours 3 O at 1.22–1.27 Å
N ×4 at 0.5943 0.5704 0.7189; neighbours 3 O at 1.24–1.26 Å
N ×4 at 0.9013 0.1988 0.6965; neighbours 3 O at 1.23–1.27 Å
O ×4 at 0.7028 0.6725 0.9023; neighbours 1 N at 1.23 Å
O ×4 at 0.8587 0.7676 0.9807; neighbours 1 N at 1.26 Å, 1 Mn at 2.19 Å
O ×4 at 0.9463 0.5394 0.9528; neighbours 1 N at 1.26 Å, 1 Mn at 2.24 Å
O ×4 at 0.5552 0.2750 0.0395; neighbours 1 N at 1.22 Å
O ×4 at 0.4226 0.4379 0.9761; neighbours 1 N at 1.26 Å, 1 Mn at 2.21 Å
O ×4 at 0.5594 0.2230 0.9461; neighbours 1 N at 1.27 Å, 1 Mn at 2.30 Å
O ×4 at 0.5039 0.4429 0.7167; neighbours 1 N at 1.24 Å, 1 Mn at 2.26 Å
O ×4 at 0.5843 0.6522 0.7638; neighbours 1 N at 1.25 Å, 1 Mn at 2.35 Å
O ×4 at 0.7011 0.6220 0.6750; neighbours 1 N at 1.26 Å, 1 Mn at 2.36 Å
O ×4 at 0.8086 0.1737 0.6489; neighbours 1 N at 1.23 Å
O ×4 at 0.9041 0.1015 0.7369; neighbours 1 N at 1.25 Å, 1 Mn at 2.29 Å
O ×4 at 0.9977 0.3263 0.7059; neighbours 1 N at 1.27 Å, 1 Mn at 2.20 Å
O ×4 at 0.8216 0.0243 0.8813; neighbours 2 H at 0.97 Å, 1 Mn at 2.16 Å
O ×4 at 0.3441 0.9311 0.9192; neighbours 2 H at 0.97 Å, 1 Mn at 2.12 Å
O ×4 at 0.0330 0.8554 0.6529; neighbours 2 H at 0.97 Å, 1 Mn at 2.17 Å
O ×4 at 0.5024 0.9021 0.6533; neighbours 2 H at 0.97 Å, 1 Mn at 2.18 Å
Volume 145.5 Å³ per formula unit, formation energy -1282 kJ/mol

---

# MnHO2 polymorphs (±3 kJ/mol)

1) P4_32_12, 38.4 Å³ per formula unit, energy above the lowest 23.9 kJ/mol; a = 5.918 Å, c = 8.770 Å
   Mn: 6 O at 1.90–2.25 Å
   H: 1 O at 0.97 Å
   O: 3 Mn at 1.90–2.25 Å, 0 to 1 H at 0.97 Å

2) Pnma, 34.8 Å³ per formula unit, energy above the lowest 0.0 kJ/mol; a = 10.621 Å, b = 2.871 Å, c = 4.570 Å
   Mn: 6 O at 1.89–2.32 Å
   H: 1 O at 1.00 Å
   O: 3 Mn at 1.89–2.32 Å, 0 to 1 H at 1.00 Å

3) P1, 41.1 Å³ per formula unit, energy above the lowest 41.7 kJ/mol; a = 6.047 Å, b = 10.371 Å, c = 10.495 Å, α = 89.7 °, β = 90.0 °, γ = 89.9 °
   Mn: 6 O at 1.80–2.63 Å
   H: 1 O at 0.96 Å
   O: 3 Mn at 1.80–2.63 Å, 0 to 1 H at 0.96 Å

---

# Relaxed crystal structure (±0.05 eV/atom)

Li2MnHPO5
Space group P1 (No. 1), 20 atoms in the conventional cell
Cell: a = 5.066 Å, b = 5.721 Å, c = 7.553 Å, α = 106.42 °, β = 108.50 °, γ = 95.76 °
Li ×1 at 0.2372 0.6319 0.3280; neighbours 4 O at 1.92–2.00 Å
Li ×1 at 0.5395 0.8366 0.1823; neighbours 4 O at 1.89–2.17 Å
Li ×1 at 0.8115 0.4203 0.8850; neighbours 5 O at 1.94–2.34 Å
Li ×1 at 0.7066 0.4844 0.5642; neighbours 4 O at 1.96–2.02 Å
Mn ×1 at 0.9960 0.0019 0.9885; neighbours 6 O at 2.11–2.34 Å
Mn ×1 at 0.0587 0.0593 0.5356; neighbours 5 O at 2.07–2.27 Å
P ×1 at 0.6575 0.3464 0.2067; neighbours 4 O at 1.51–1.56 Å
P ×1 at 0.3305 0.6440 0.7501; neighbours 4 O at 1.54 Å
H ×1 at 0.6440 0.9965 0.6619; neighbours 1 O at 0.97 Å
H ×1 at 0.3426 0.0669 0.3322; neighbours 1 O at 0.97 Å
O ×1 at 0.9140 0.3752 0.1419; neighbours 1 P at 1.54 Å, 2 Li at 1.92–1.94 Å, 1 Mn at 2.27 Å
O ×1 at 0.3888 0.2151 0.0298; neighbours 1 P at 1.51 Å, 1 Mn at 2.11 Å
O ×1 at 0.3030 0.7958 0.6088; neighbours 1 P at 1.54 Å, 1 Li at 1.96 Å, 1 Mn at 2.13 Å
O ×1 at 0.6275 0.6041 0.3285; neighbours 1 P at 1.55 Å, 3 Li at 1.95–2.02 Å
O ×1 at 0.8377 0.0923 0.7264; neighbours 1 H at 0.97 Å, 1 Li at 1.96 Å, 2 Mn at 2.07–2.12 Å
O ×1 at 0.1792 0.9294 0.2640; neighbours 1 H at 0.97 Å, 2 Li at 1.92–2.17 Å, 2 Mn at 2.17–2.27 Å
O ×1 at 0.3759 0.3875 0.6400; neighbours 1 P at 1.55 Å, 2 Li at 2.01–2.34 Å, 1 Mn at 2.12 Å
O ×1 at 0.7169 0.1955 0.3530; neighbours 1 P at 1.56 Å, 2 Li at 1.96–2.02 Å, 1 Mn at 2.21 Å
O ×1 at 0.5986 0.7548 0.9388; neighbours 1 P at 1.54 Å, 2 Li at 1.89–2.29 Å, 1 Mn at 2.20 Å
O ×1 at 0.0603 0.6252 0.8012; neighbours 1 P at 1.54 Å, 2 Li at 1.98–2.00 Å, 1 Mn at 2.34 Å
Volume 97.4 Å³ per formula unit, formation energy -2.318 eV/atom

---

# LiMnH8S2O12 polymorphs (±7 meV/atom)

a) P1, 227.6 Å³ per formula unit, relative energy 0 meV/atom
   Li: 4 O at 1.89–2.16 Å
   Mn: 6 O at 1.86–2.31 Å
   H: 1 O at 0.97–1.00 Å
   S: 4 O at 1.43–1.54 Å
   O: 0 to 1 S at 1.43–1.54 Å, 0 to 1 Li at 1.89–2.16 Å, 0 to 1 Mn at 1.86–2.31 Å, 0 to 2 H at 0.97–1.00 Å

b) P1, 229.9 Å³ per formula unit, relative energy 1 meV/atom
   Li: 3 to 5 O at 1.90–2.39 Å
   Mn: 6 O at 1.86–2.31 Å
   H: 1 O at 0.97–1.01 Å
   S: 4 O at 1.44–1.54 Å
   O: 0 to 1 S at 1.44–1.54 Å, 0 to 1 Li at 1.90–2.39 Å, 0 to 1 Mn at 1.86–2.31 Å, 0 to 2 H at 0.97–1.01 Å

---

# MnH2O2 polymorphs (±3 kJ/mol)

a) P3m1, 48.0 Å³ per formula unit, energy above the lowest 113.5 kJ/mol; a = 3.552 Å, c = 4.394 Å
   Mn (0.333, 0.667, 0.971): 6 O at 2.19–2.29 Å
   H (0.000, 0.000, 0.021): 1 O at 0.97 Å
   H (0.667, 0.333, 0.425): 1 O at 0.96 Å
   O (0.000, 0.000, 0.799): 1 H at 0.97 Å, 3 Mn at 2.19 Å
   O (0.667, 0.333, 0.206): 1 H at 0.96 Å, 3 Mn at 2.29 Å
b) P-3m1, 44.1 Å³ per formula unit, energy above the lowest 0.0 kJ/mol; a = 3.314 Å, c = 4.641 Å
   Mn (0.000, 0.000, 0.000): 6 O at 2.19 Å
   H (0.333, 0.667, 0.563): 1 O at 0.96 Å
   O (0.333, 0.667, 0.770): 1 H at 0.96 Å, 3 Mn at 2.19 Å

---

# Relaxed crystal structure (±0.05 eV per atom)

### MnH6P2O5
Space group P2_1/c (No. 14), 56 atoms in the conventional cell
Cell: a = 7.779 Å, b = 7.314 Å, c = 10.771 Å, β = 102.99 °
Mn ×4; neighbours 6 O at 2.12–2.21 Å
P ×4; neighbours 2 H at 1.40 Å, 2 O at 1.50 Å
P ×4; neighbours 2 H at 1.40 Å, 2 O at 1.51 Å
H ×4; neighbours 1 P at 1.40 Å
H ×4; neighbours 1 O at 0.97 Å
H ×4; neighbours 1 O at 0.97 Å
H ×4; neighbours 1 P at 1.40 Å
H ×4; neighbours 1 P at 1.40 Å
H ×4; neighbours 1 P at 1.40 Å
O ×4; neighbours 2 H at 0.97 Å, 1 Mn at 2.20 Å
O ×4; neighbours 1 P at 1.52 Å, 2 Mn at 2.17–2.21 Å
O ×4; neighbours 1 P at 1.52 Å, 1 Mn at 2.14 Å
O ×4; neighbours 1 P at 1.51 Å, 1 Mn at 2.17 Å
O ×4; neighbours 1 P at 1.50 Å, 1 Mn at 2.12 Å
Volume 149.3 Å³ per formula unit, formation energy -18.53 eV per formula unit

---

# MgMn4H2O8 polymorphs (±2 kcal/mol)

1) Pm, 148.6 Å³ per formula unit, energy above the lowest 0.0 kcal/mol
   Mg: 6 O at 1.98–2.09 Å
   Mn: 5 to 6 O at 1.87–2.33 Å
   H: 1 O at 0.97 Å
   O: 0 to 1 H at 0.97 Å, 2 to 3 Mn at 1.87–2.33 Å, 0 to 2 Mg at 1.98–2.09 Å

2) P1, 142.8 Å³ per formula unit, energy above the lowest 0.1 kcal/mol
   Mg: 6 O at 1.99–2.14 Å
   Mn: 6 O at 1.81–2.52 Å
   H: 1 O at 0.97 Å
   O: 0 to 1 H at 0.97 Å, 0 to 2 Mg at 1.99–2.14 Å, 3 Mn at 1.81–2.52 Å